Relaxed crystal structures (computed, from a machine-learned potential, ±3 kJ/mol per atom)

Na2Ti2F7
Space group Cc (No. 9), 176 atoms in the conventional cell
Cell: a = 12.851 Å, b = 7.433 Å, c = 24.827 Å, β = 99.89 °
Na ×4; neighbours 8 F at 2.40–2.82 Å
Na ×4; neighbours 7 F at 2.18–2.76 Å
Na ×4; neighbours 7 F at 2.40–2.91 Å
Na ×4; neighbours 8 F at 2.37–2.87 Å
Na ×4; neighbours 7 F at 2.31–2.59 Å
Na ×4; neighbours 7 F at 2.25–2.75 Å
Na ×4; neighbours 7 F at 2.18–2.78 Å
Na ×4; neighbours 8 F at 2.19–2.64 Å
Ti ×4; neighbours 6 F at 1.95–1.99 Å
Ti ×4; neighbours 6 F at 1.95–2.00 Å
Ti ×4; neighbours 6 F at 1.95–2.00 Å
Ti ×4; neighbours 6 F at 1.96–2.00 Å
Ti ×4; neighbours 6 F at 2.04–2.15 Å
Ti ×4; neighbours 6 F at 2.05–2.14 Å
Ti ×4; neighbours 6 F at 2.06–2.11 Å
Ti ×4; neighbours 6 F at 2.04–2.14 Å
F ×4; neighbours 2 Ti at 1.95–2.12 Å, 1 Na at 2.43 Å
F ×4; neighbours 2 Ti at 1.99–2.08 Å, 2 Na at 2.54–2.76 Å
F ×4; neighbours 2 Ti at 1.95–2.15 Å, 2 Na at 2.59–2.75 Å
F ×4; neighbours 2 Ti at 2.00–2.06 Å, 2 Na at 2.75–2.87 Å
F ×4; neighbours 2 Ti at 1.99–2.06 Å, 2 Na at 2.68–2.78 Å
F ×4; neighbours 2 Ti at 1.96–2.14 Å, 2 Na at 2.50–2.58 Å
F ×4; neighbours 2 Ti at 1.99–2.07 Å, 2 Na at 2.41–2.91 Å
F ×4; neighbours 2 Ti at 1.96–2.14 Å, 2 Na at 2.40–2.56 Å
F ×4; neighbours 2 Ti at 1.97–2.11 Å, 2 Na at 2.51–2.73 Å
F ×4; neighbours 2 Ti at 1.99–2.08 Å, 2 Na at 2.54–2.72 Å
F ×4; neighbours 2 Ti at 1.96–2.10 Å, 2 Na at 2.47–2.67 Å
F ×4; neighbours 2 Ti at 1.99–2.07 Å, 1 Na at 2.42 Å
F ×4; neighbours 2 Ti at 1.99–2.08 Å, 2 Na at 2.40–2.82 Å
F ×4; neighbours 2 Ti at 1.96–2.14 Å, 2 Na at 2.40–2.64 Å
F ×4; neighbours 2 Ti at 2.00–2.08 Å, 2 Na at 2.45–2.65 Å
F ×4; neighbours 2 Ti at 1.96–2.14 Å, 2 Na at 2.45–2.62 Å
F ×4; neighbours 2 Ti at 2.04–2.06 Å, 1 Na at 2.45 Å
F ×4; neighbours 2 Ti at 2.05 Å, 1 Na at 2.45 Å
F ×4; neighbours 2 Ti at 2.07 Å, 2 Na at 2.43–2.71 Å
F ×4; neighbours 2 Ti at 2.04 Å, 1 Na at 2.58 Å
F ×4; neighbours 1 Ti at 1.98 Å, 3 Na at 2.21–2.49 Å
F ×4; neighbours 1 Ti at 1.99 Å, 3 Na at 2.23–2.45 Å
F ×4; neighbours 1 Ti at 1.95 Å, 3 Na at 2.19–2.48 Å
F ×4; neighbours 1 Ti at 1.98 Å, 3 Na at 2.18–2.43 Å
F ×4; neighbours 1 Ti at 1.95 Å, 3 Na at 2.31–2.76 Å
F ×4; neighbours 1 Ti at 2.00 Å, 3 Na at 2.25–2.48 Å
F ×4; neighbours 1 Ti at 1.96 Å, 3 Na at 2.22–2.62 Å
F ×4; neighbours 1 Ti at 1.99 Å, 3 Na at 2.18–2.55 Å
Volume 146.0 Å³ per formula unit, formation energy -3462 kJ/mol

---

NaTiF4
Space group P2_1/c (No. 14), 24 atoms in the conventional cell
Cell: a = 8.084 Å, b = 5.299 Å, c = 7.590 Å, β = 101.49 °
Na ×4; neighbours 6 F at 2.23–2.58 Å
Ti ×4; neighbours 6 F at 1.86–2.04 Å
F ×4; neighbours 1 Ti at 1.86 Å, 2 Na at 2.23–2.46 Å
F ×4; neighbours 1 Ti at 1.96 Å, 3 Na at 2.23–2.58 Å
F ×4; neighbours 2 Ti at 2.00–2.02 Å, 1 Na at 2.39 Å
F ×4; neighbours 2 Ti at 1.94–2.04 Å
Volume 79.7 Å³ per formula unit, formation energy -1990 kJ/mol